Relaxed crystal structures (calculated, ±1.2 kcal/mol per atom)

### Sr6FeTi3O14
Space group P4mm (No. 99), 24 atoms in the conventional cell
Cell: a = 3.877 Å, c = 20.127 Å
Sr ×1 at 0.5000 0.5000 0.1865; neighbours 9 O at 2.46–2.75 Å
Sr ×1 at 0.0000 0.0000 0.6827; neighbours 9 O at 2.48–2.75 Å
Sr ×1 at 0.0000 0.0000 0.3194; neighbours 9 O at 2.49–2.75 Å
Sr ×1 at 0.5000 0.5000 0.8150; neighbours 9 O at 2.48–2.75 Å
Sr ×1 at 0.5000 0.5000 0.0006; neighbours 12 O at 2.74 Å
Sr ×1 at 0.0000 0.0000 0.4964; neighbours 12 O at 2.69–2.76 Å
Ti ×1 at 0.0000 0.0000 0.9025; neighbours 6 O at 1.94–1.97 Å
Ti ×1 at 0.0000 0.0000 0.0990; neighbours 6 O at 1.94–1.98 Å
Ti ×1 at 0.5000 0.5000 0.5956; neighbours 6 O at 1.94–1.98 Å
Fe ×1 at 0.5000 0.5000 0.4029; neighbours 6 O at 1.90–1.94 Å
O ×1 at 0.5000 0.5000 0.3088; neighbours 1 Fe at 1.90 Å, 5 Sr at 2.46–2.75 Å
O ×1 at 0.0000 0.0000 0.8057; neighbours 1 Ti at 1.95 Å, 5 Sr at 2.48–2.75 Å
O ×1 at 0.0000 0.0000 0.1955; neighbours 1 Ti at 1.94 Å, 5 Sr at 2.49–2.75 Å
O ×1 at 0.5000 0.5000 0.6920; neighbours 1 Ti at 1.94 Å, 5 Sr at 2.48–2.75 Å
O ×1 at 0.0000 0.0000 0.0006; neighbours 2 Ti at 1.97 Å, 4 Sr at 2.74 Å
O ×1 at 0.5000 0.5000 0.4973; neighbours 1 Fe at 1.90 Å, 1 Ti at 1.98 Å, 4 Sr at 2.74 Å
O ×2 at 0.0000 0.5000 0.4041; neighbours 2 Fe at 1.94 Å, 4 Sr at 2.58–2.69 Å
O ×2 at 0.5000 0.0000 0.9039; neighbours 2 Ti at 1.94 Å, 4 Sr at 2.64–2.75 Å
O ×2 at 0.5000 0.0000 0.0975; neighbours 2 Ti at 1.94 Å, 4 Sr at 2.64–2.75 Å
O ×2 at 0.0000 0.5000 0.5942; neighbours 2 Ti at 1.94 Å, 4 Sr at 2.63–2.76 Å
Volume 302.5 Å³ per formula unit, formation energy -1758 kcal/mol

### Pm2CdSi
Space group Fm-3m (No. 225), 16 atoms in the conventional cell
Cell: a = 7.293 Å
Pm ×8 at 0.2500 0.2500 0.7500; neighbours 4 Si at 3.16 Å, 4 Cd at 3.16 Å, 6 Pm at 3.65 Å
Cd ×4 at 0.5000 0.0000 0.5000; neighbours 8 Pm at 3.16 Å
Si ×4 at 0.0000 0.0000 0.5000; neighbours 8 Pm at 3.16 Å
Volume 97.0 Å³ per formula unit, formation energy -42 kcal/mol

### La6RuNi4Al3Sn
Space group P-6m2 (No. 187), 15 atoms in the conventional cell
Cell: a = 9.567 Å, c = 4.272 Å
La ×3 at 0.0185 0.5092 0.0000; neighbours 3 Ni at 2.91 Å, 4 Al at 3.31 Å, 2 Sn at 3.37 Å, 10 La at 3.76–5.05 Å
La ×3 at 0.7462 0.8731 0.5000; neighbours 2 Ru at 3.00 Å, 4 Ni at 3.20 Å, 2 Al at 3.42 Å, 1 Sn at 3.42 Å, 8 La at 3.64–4.27 Å
Al ×3 at 0.4760 0.2380 0.5000; neighbours 4 Ni at 2.53–2.66 Å, 2 Al at 2.74 Å, 6 La at 3.31–3.42 Å
Ni ×1 at 0.6667 0.3333 0.0000; neighbours 6 Al at 2.66 Å, 3 La at 2.91 Å, 3 Ni at 2.94 Å
Ni ×3 at 0.3123 0.1562 0.0000; neighbours 2 Al at 2.53 Å, 1 Ru at 2.59 Å, 6 La at 2.93–3.20 Å, 1 Ni at 2.94 Å
Sn ×1 at 0.3333 0.6667 0.5000; neighbours 9 La at 3.37–3.42 Å
Ru ×1 at 0.0000 0.0000 0.0000; neighbours 3 Ni at 2.59 Å, 6 La at 3.00 Å
Volume 338.6 Å³ per formula unit, formation energy -177 kcal/mol

* * *

Relaxed crystal structures (±5 kJ/mol per atom)

### Mo2RuB2
Space group Pnnm (No. 58), 20 atoms in the conventional cell
Cell: a = 7.457 Å, b = 9.530 Å, c = 3.083 Å
B ×4 at 0.6149 0.9604 0.5000; neighbours 2 B at 1.85–1.87 Å, 6 Mo at 2.29–2.32 Å, 1 Ru at 2.42 Å
B ×4 at 0.6222 0.7663 0.5000; neighbours 1 B at 1.85 Å, 2 Ru at 2.17 Å, 6 Mo at 2.30–2.67 Å
Mo ×4 at 0.3097 0.6305 0.5000; neighbours 5 B at 2.29–2.67 Å, 5 Ru at 2.79–2.88 Å, 7 Mo at 2.81–3.77 Å
Mo ×4 at 0.0775 0.3606 0.5000; neighbours 7 B at 2.31–2.54 Å, 3 Ru at 2.75–2.83 Å, 7 Mo at 2.81–3.10 Å
Ru ×4 at 0.1193 0.8933 0.5000; neighbours 3 B at 2.17–2.42 Å, 3 Ru at 2.70–3.08 Å, 8 Mo at 2.75–2.88 Å
Volume 54.8 Å³ per formula unit, formation energy -186 kJ/mol

### Cs2RbRuF6
Space group I4/mmm (No. 139), 20 atoms in the conventional cell
Cell: a = 6.488 Å, c = 9.290 Å
Cs ×4 at 0.0000 0.5000 0.7500; neighbours 12 F at 3.26–3.28 Å
Rb ×2 at 0.0000 0.0000 0.5000; neighbours 6 F at 2.62 Å
Ru ×2 at 0.0000 0.0000 0.0000; neighbours 6 F at 1.97–2.03 Å
F ×4 at 0.5000 0.5000 0.7183; neighbours 1 Ru at 2.03 Å, 1 Rb at 2.62 Å, 4 Cs at 3.26 Å
F ×8 at 0.2148 0.7852 0.0000; neighbours 1 Ru at 1.97 Å, 1 Rb at 2.62 Å, 4 Cs at 3.28 Å
Volume 195.5 Å³ per formula unit, formation energy -2491 kJ/mol

### KFe2H5P2O11
Space group P2_1/c (No. 14), 84 atoms in the conventional cell
Cell: a = 9.671 Å, b = 9.554 Å, c = 12.150 Å, β = 128.54 °
K ×4 at 0.6204 0.3087 0.0161; neighbours 10 O at 2.78–3.50 Å
Fe ×4 at 0.0244 0.9460 0.8937; neighbours 6 O at 1.94–2.16 Å
Fe ×4 at 0.2882 0.2721 0.0944; neighbours 6 O at 1.93–2.14 Å
P ×4 at 0.6457 0.4711 0.2898; neighbours 4 O at 1.51–1.54 Å
P ×4 at 0.1625 0.3253 0.2879; neighbours 4 O at 1.52–1.55 Å
H ×4 at 0.9580 0.2019 0.9252; neighbours 1 O at 0.98 Å
H ×4 at 0.1501 0.5307 0.0430; neighbours 1 O at 0.98 Å
H ×4 at 0.0687 0.4789 0.8876; neighbours 1 O at 0.98 Å
H ×4 at 0.8070 0.4091 0.7673; neighbours 1 O at 0.97 Å
H ×4 at 0.6605 0.3527 0.7728; neighbours 1 O at 0.98 Å
O ×4 at 0.7363 0.4041 0.4351; neighbours 1 P at 1.54 Å, 1 Fe at 1.96 Å, 1 K at 2.78 Å
O ×4 at 0.5035 0.3771 0.1720; neighbours 1 P at 1.51 Å, 1 Fe at 1.94 Å, 2 K at 2.82–3.50 Å
O ×4 at 0.7790 0.4950 0.2616; neighbours 1 P at 1.54 Å, 1 Fe at 1.94 Å, 1 K at 2.95 Å
O ×4 at 0.4354 0.1127 0.2162; neighbours 1 P at 1.54 Å, 1 Fe at 1.98 Å, 1 K at 2.99 Å
O ×4 at 0.2872 0.2700 0.4377; neighbours 1 P at 1.52 Å, 1 Fe at 1.94 Å, 1 K at 2.83 Å
O ×4 at 0.0955 0.4735 0.2863; neighbours 1 P at 1.55 Å, 1 Fe at 1.97 Å
O ×4 at 0.9980 0.2331 0.1922; neighbours 1 P at 1.53 Å, 1 Fe at 1.95 Å, 1 K at 2.95 Å
O ×4 at 0.2651 0.3404 0.2319; neighbours 1 P at 1.52 Å, 1 Fe at 1.93 Å, 1 K at 3.31 Å
O ×4 at 0.0588 0.1428 0.9953; neighbours 1 H at 0.98 Å, 3 Fe at 2.13–2.16 Å
O ×4 at 0.1551 0.4588 0.9882; neighbours 2 H at 0.98 Å, 1 Fe at 2.11 Å, 1 K at 3.13 Å
O ×4 at 0.7865 0.3467 0.8191; neighbours 2 H at 0.97 Å, 1 K at 3.31 Å
Volume 219.5 Å³ per formula unit, formation energy -3840 kJ/mol

### InFe29O40
Space group I-4 (No. 82), 140 atoms in the conventional cell
Cell: a = 13.282 Å, c = 8.401 Å
In ×2 at 0.5000 0.0000 0.2500; neighbours 4 O at 2.04 Å
Fe ×8 at 0.3986 0.9494 0.8689; neighbours 6 O at 2.03–2.06 Å
Fe ×8 at 0.3479 0.7968 0.1227; neighbours 6 O at 2.00–2.04 Å
Fe ×8 at 0.4004 0.1999 0.0026; neighbours 4 O at 1.90 Å
Fe ×8 at 0.2467 0.0002 0.1221; neighbours 6 O at 2.00–2.05 Å
Fe ×8 at 0.1998 0.8499 0.8735; neighbours 6 O at 2.07–2.09 Å
Fe ×8 at 0.6001 0.3007 0.7504; neighbours 4 O at 1.89 Å
Fe ×8 at 0.0991 0.0499 0.3757; neighbours 6 O at 2.04–2.08 Å
Fe ×2 at 0.0000 0.0000 0.0000; neighbours 4 O at 1.90 Å
O ×8 at 0.5950 0.0473 0.6278; neighbours 4 Fe at 1.90–2.06 Å
O ×8 at 0.3879 0.9437 0.1107; neighbours 3 Fe at 2.02 Å, 1 In at 2.04 Å
O ×8 at 0.3482 0.8035 0.8807; neighbours 4 Fe at 1.89–2.07 Å
O ×8 at 0.2517 0.9969 0.8809; neighbours 4 Fe at 1.89–2.07 Å
O ×8 at 0.3523 0.2949 0.3793; neighbours 4 Fe at 1.90–2.08 Å
O ×8 at 0.2489 0.0060 0.3662; neighbours 4 Fe at 1.91–2.08 Å
O ×8 at 0.6451 0.2026 0.3657; neighbours 4 Fe at 1.90–2.09 Å
O ×8 at 0.1958 0.8475 0.6267; neighbours 4 Fe at 1.90–2.07 Å
O ×8 at 0.1048 0.0504 0.1310; neighbours 4 Fe at 1.90–2.07 Å
O ×8 at 0.0956 0.0477 0.6191; neighbours 4 Fe at 1.89–2.05 Å
Volume 741.0 Å³ per formula unit, formation energy -11262 kJ/mol